Crystal structures (computed, from a machine-learned potential, ±0.04 eV/atom)

### W2N2Te2O15
Space group P1 (No. 1), 21 atoms in the conventional cell
Cell: a = 7.098 Å, b = 7.154 Å, c = 7.158 Å, α = 88.02 °, β = 60.29 °, γ = 60.26 °
Te ×1 at 0.7470 0.7983 0.2095; neighbours 6 O at 1.89–1.92 Å
Te ×1 at 0.2461 0.7981 0.2095; neighbours 6 O at 1.89–1.92 Å
W ×1 at 0.7794 0.7537 0.6884; neighbours 6 O at 1.74–2.22 Å
W ×1 at 0.2788 0.2759 0.1669; neighbours 6 O at 1.73–2.23 Å
N ×1 at 0.5691 0.3700 0.4923; neighbours 1 N at 1.10 Å
N ×1 at 0.4339 0.4594 0.6718; neighbours 1 N at 1.10 Å
O ×1 at 0.9974 0.8709 0.1353; neighbours 2 Te at 1.92 Å
O ×1 at 0.9466 0.2144 0.8848; neighbours 2 O at 1.26 Å
O ×1 at 0.3647 0.4904 0.1553; neighbours 1 Te at 1.90 Å, 1 W at 1.90 Å
O ×1 at 0.6311 0.8489 0.5160; neighbours 1 Te at 1.90 Å, 1 W at 1.90 Å
O ×1 at 0.0051 0.8489 0.5162; neighbours 1 Te at 1.90 Å, 1 W at 1.90 Å
O ×1 at 0.9903 0.4905 0.1552; neighbours 1 W at 1.90 Å, 1 Te at 1.90 Å
O ×1 at 0.4981 0.7247 0.2800; neighbours 2 Te at 1.92 Å
O ×1 at 0.4996 0.1101 0.8912; neighbours 2 W at 1.73–2.22 Å
O ×1 at 0.1285 0.1048 0.2626; neighbours 1 Te at 1.89 Å, 1 W at 1.90 Å
O ×1 at 0.8683 0.7388 0.9010; neighbours 1 W at 1.90 Å, 1 Te at 1.90 Å
O ×1 at 0.4932 0.7383 0.9010; neighbours 1 W at 1.90 Å, 1 Te at 1.90 Å
O ×1 at 0.5047 0.1050 0.2627; neighbours 1 Te at 1.89 Å, 1 W at 1.90 Å
O ×1 at 0.8578 0.2076 0.7715; neighbours 1 O at 1.26 Å
O ×1 at 0.1603 0.2002 0.7780; neighbours 1 O at 1.26 Å
O ×1 at 0.9998 0.4762 0.5255; neighbours 2 W at 1.74–2.23 Å
Volume 263.1 Å³ per formula unit, formation energy -1.124 eV/atom

### ThN4O17
Space group Cc (No. 9), 88 atoms in the conventional cell
Cell: a = 9.673 Å, b = 9.929 Å, c = 13.737 Å, β = 110.61 °
Th ×4 at 0.4065 0.6245 0.0003; neighbours 11 O at 2.41–3.03 Å
N ×4 at 0.8085 0.4002 0.9551; neighbours 3 O at 1.19–1.30 Å
N ×4 at 0.8543 0.8482 0.0440; neighbours 3 O at 1.19–1.30 Å
N ×4 at 0.6924 0.4200 0.6605; neighbours 3 O at 1.19–1.29 Å
N ×4 at 0.0314 0.8293 0.3393; neighbours 3 O at 1.19–1.29 Å
O ×4 at 0.8893 0.7454 0.7654; neighbours 1 O at 1.20 Å
O ×4 at 0.1228 0.5018 0.2337; neighbours 1 O at 1.20 Å
O ×4 at 0.8186 0.7946 0.6827; neighbours 1 O at 1.20 Å, 1 Th at 3.03 Å
O ×4 at 0.1358 0.4581 0.3182; neighbours 1 O at 1.20 Å, 1 Th at 3.03 Å
O ×4 at 0.0560 0.7485 0.4164; neighbours 1 N at 1.28 Å, 1 Th at 2.49 Å
O ×4 at 0.6396 0.5016 0.5839; neighbours 1 N at 1.28 Å, 1 Th at 2.48 Å
O ×4 at 0.5795 0.6872 0.7718; neighbours 1 N at 1.19 Å
O ×4 at 0.8088 0.5649 0.2286; neighbours 1 N at 1.19 Å
O ×4 at 0.9149 0.6311 0.5385; neighbours 1 N at 1.28 Å, 1 Th at 2.48 Å
O ×4 at 0.8780 0.1195 0.4612; neighbours 1 N at 1.28 Å, 1 Th at 2.48 Å
O ×4 at 0.7359 0.2980 0.9032; neighbours 1 N at 1.30 Å, 1 Th at 2.43 Å
O ×4 at 0.8305 0.9502 0.0950; neighbours 1 N at 1.30 Å, 1 Th at 2.43 Å
O ×4 at 0.1136 0.6270 0.0010; neighbours 1 Th at 2.84 Å
O ×4 at 0.1076 0.8180 0.6569; neighbours 1 N at 1.29 Å, 1 Th at 2.41 Å
O ×4 at 0.9498 0.9312 0.3424; neighbours 1 N at 1.29 Å, 1 Th at 2.41 Å
O ×4 at 0.7797 0.5131 0.9259; neighbours 1 N at 1.19 Å
O ×4 at 0.8549 0.7353 0.0732; neighbours 1 N at 1.19 Å
Volume 308.7 Å³ per formula unit, formation energy -0.555 eV/atom

### Ti2N2O
Space group P1 (No. 1), 40 atoms in the conventional cell
Cell: a = 8.058 Å, b = 8.099 Å, c = 8.241 Å, α = 105.85 °, β = 107.25 °, γ = 109.82 °
Ti ×1 at 0.3661 0.1718 0.7345; neighbours 3 O at 1.85–2.17 Å, 3 N at 1.93–2.06 Å, 2 Ti at 2.82 Å
Ti ×1 at 0.5057 0.5046 0.5117; neighbours 4 N at 1.93–2.10 Å, 2 O at 2.05–2.09 Å, 1 Ti at 2.76 Å
Ti ×1 at 0.8206 0.8443 0.0138; neighbours 4 N at 1.84–2.22 Å, 1 O at 1.98 Å, 1 Ti at 2.84 Å
Ti ×1 at 0.8816 0.3067 0.6399; neighbours 1 O at 1.82 Å, 5 N at 1.95–2.32 Å, 1 Ti at 2.88 Å
Ti ×1 at 0.2911 0.0163 0.2753; neighbours 2 O at 1.87–2.07 Å, 3 N at 1.91–2.03 Å, 1 Ti at 2.90 Å
Ti ×1 at 0.2962 0.4944 0.7504; neighbours 1 O at 1.95 Å, 5 N at 1.99–2.05 Å, 2 Ti at 2.83–2.88 Å
Ti ×1 at 0.1163 0.5815 0.0344; neighbours 3 O at 1.88–2.15 Å, 4 N at 2.04–2.43 Å
Ti ×1 at 0.9577 0.9554 0.5240; neighbours 4 N at 2.03–2.44 Å, 1 O at 2.04 Å, 3 Ti at 2.76–2.87 Å
Ti ×1 at 0.3489 0.8925 0.9406; neighbours 6 N at 1.93–2.68 Å, 1 O at 2.19 Å, 1 Ti at 2.90 Å
Ti ×1 at 0.9084 0.6949 0.6838; neighbours 6 N at 2.07–2.39 Å, 2 Ti at 2.76 Å
Ti ×1 at 0.0667 0.3532 0.2552; neighbours 2 O at 1.88–2.15 Å, 3 N at 1.93–2.01 Å, 2 Ti at 2.84 Å
Ti ×1 at 0.7151 0.0114 0.7640; neighbours 2 O at 1.94–2.14 Å, 3 N at 1.96–2.05 Å, 1 Ti at 2.84 Å
Ti ×1 at 0.7529 0.5359 0.2576; neighbours 4 N at 1.90–2.87 Å, 2 O at 1.96–2.18 Å
Ti ×1 at 0.2057 0.7509 0.4747; neighbours 2 O at 1.96–2.14 Å, 3 N at 1.99–2.02 Å, 1 Ti at 2.84 Å
Ti ×1 at 0.1444 0.1484 0.9698; neighbours 4 N at 1.89–2.33 Å, 2 O at 1.92–2.31 Å, 1 Ti at 2.85 Å
Ti ×1 at 0.5685 0.8410 0.2654; neighbours 5 N at 1.90–2.40 Å, 2 O at 1.99–2.09 Å, 1 Ti at 2.87 Å
N ×1 at 0.8162 0.4199 0.4383; neighbours 1 N at 1.39 Å, 3 Ti at 2.00–2.26 Å
N ×1 at 0.3889 0.1695 0.9816; neighbours 1 O at 1.39 Å, 3 Ti at 1.89–2.07 Å
N ×1 at 0.7396 0.0262 0.5379; neighbours 4 Ti at 1.95–2.05 Å
N ×1 at 0.9913 0.5496 0.2296; neighbours 4 Ti at 1.93–2.16 Å
N ×1 at 0.0892 0.8667 0.0157; neighbours 6 Ti at 1.97–2.43 Å
N ×1 at 0.6978 0.3957 0.5312; neighbours 1 N at 1.39 Å, 4 Ti at 1.95–2.87 Å
N ×1 at 0.6663 0.6572 0.4227; neighbours 5 Ti at 1.90–2.44 Å
N ×1 at 0.4118 0.6178 0.0287; neighbours 1 N at 1.45 Å, 4 Ti at 1.93–2.68 Å
N ×1 at 0.8889 0.0945 0.0396; neighbours 4 Ti at 1.84–2.23 Å
N ×1 at 0.1028 0.5941 0.7869; neighbours 5 Ti at 2.04–2.23 Å
N ×1 at 0.1988 0.9951 0.4756; neighbours 4 Ti at 1.93–2.04 Å
N ×1 at 0.5085 0.7460 0.9572; neighbours 1 N at 1.45 Å, 4 Ti at 2.00–2.29 Å
N ×1 at 0.5012 0.0283 0.2079; neighbours 3 Ti at 1.90–1.93 Å
N ×1 at 0.1338 0.2264 0.7304; neighbours 5 Ti at 2.03–2.32 Å
N ×1 at 0.2565 0.5339 0.5138; neighbours 4 Ti at 1.97–2.10 Å
N ×1 at 0.6997 0.7553 0.7514; neighbours 4 Ti at 1.89–2.08 Å
O ×1 at 0.2801 0.2468 0.2893; neighbours 4 Ti at 1.87–2.31 Å
O ×1 at 0.4509 0.9529 0.7354; neighbours 4 Ti at 1.94–2.19 Å
O ×1 at 0.8096 0.8123 0.2409; neighbours 4 Ti at 1.98–2.18 Å
O ×1 at 0.4756 0.3963 0.7051; neighbours 3 Ti at 1.85–2.05 Å
O ×1 at 0.5751 0.3037 0.0249; neighbours 1 N at 1.39 Å, 2 Ti at 1.96–2.17 Å
O ×1 at 0.3263 0.7824 0.3041; neighbours 4 Ti at 1.96–2.09 Å
O ×1 at 0.1940 0.4080 0.1045; neighbours 3 Ti at 1.88–1.92 Å
O ×1 at 0.8512 0.3179 0.8521; neighbours 3 Ti at 1.82–2.15 Å
Volume 54.9 Å³ per formula unit, formation energy -1.546 eV/atom

### Ti17N6O24
Space group P2_1/m (No. 11), 94 atoms in the conventional cell
Cell: a = 9.528 Å, b = 9.886 Å, c = 11.368 Å, β = 90.04 °
Ti ×4 at 0.8693 0.5690 0.8341; neighbours 5 O at 1.73–2.23 Å, 1 N at 2.03 Å, 1 Ti at 2.90 Å
Ti ×4 at 0.1400 0.0643 0.8341; neighbours 5 O at 1.89–2.07 Å, 1 N at 2.03 Å, 1 Ti at 2.90 Å
Ti ×2 at 0.7994 0.2500 0.8345; neighbours 2 N at 1.92–2.05 Å, 4 O at 1.92–2.10 Å
Ti ×4 at 0.6403 0.0757 0.0047; neighbours 5 O at 1.85–2.12 Å, 1 N at 1.90 Å
Ti ×2 at 0.6969 0.7500 0.9984; neighbours 4 O at 1.92–2.15 Å, 2 N at 1.98–2.00 Å
Ti ×4 at 0.6434 0.4242 0.3275; neighbours 5 O at 1.87–2.13 Å, 1 N at 1.90 Å
Ti ×2 at 0.7012 0.7500 0.3321; neighbours 4 O at 1.95–2.15 Å, 2 N at 2.02 Å
Ti ×4 at 0.3649 0.9311 0.3329; neighbours 5 O at 1.82–2.15 Å, 1 N at 2.00 Å
Ti ×2 at 0.3004 0.2500 0.3302; neighbours 4 O at 1.95–2.12 Å, 2 N at 1.98–2.03 Å
Ti ×4 at 0.1416 0.4278 0.4995; neighbours 5 O at 1.86–2.09 Å, 1 N at 1.95 Å
Ti ×2 at 0.1963 0.7500 0.4991; neighbours 2 N at 1.92–2.00 Å, 4 O at 1.92–2.15 Å
N ×2 at 0.7675 0.7500 0.8345; neighbours 4 Ti at 1.98–2.03 Å
N ×2 at 0.2302 0.2500 0.8363; neighbours 4 Ti at 2.00–2.03 Å
N ×2 at 0.7235 0.2500 0.9905; neighbours 3 Ti at 1.90 Å
N ×2 at 0.7237 0.2500 0.3456; neighbours 3 Ti at 1.90–1.92 Å
N ×2 at 0.2725 0.7500 0.3353; neighbours 4 Ti at 2.00–2.05 Å
N ×2 at 0.7699 0.7500 0.5017; neighbours 4 Ti at 1.95–2.04 Å
O ×4 at 0.6841 0.4310 0.8315; neighbours 4 Ti at 1.93–2.23 Å
O ×4 at 0.0457 0.6104 0.8363; neighbours 2 Ti at 1.73–1.95 Å
O ×4 at 0.9507 0.1213 0.8325; neighbours 3 Ti at 1.89–2.04 Å
O ×4 at 0.3246 0.9538 0.8328; neighbours 3 Ti at 1.87–2.07 Å
O ×4 at 0.5485 0.8813 0.9931; neighbours 3 Ti at 1.85–2.12 Å
O ×4 at 0.1891 0.4380 0.0009; neighbours 4 Ti at 1.95–2.15 Å
O ×4 at 0.8144 0.5617 0.3328; neighbours 4 Ti at 1.95–2.15 Å
O ×4 at 0.1874 0.4351 0.3319; neighbours 4 Ti at 1.96–2.15 Å
O ×4 at 0.4519 0.3818 0.3316; neighbours 3 Ti at 1.87–2.03 Å
O ×4 at 0.5485 0.8814 0.3396; neighbours 3 Ti at 1.82–2.13 Å
O ×4 at 0.6899 0.4377 0.5012; neighbours 4 Ti at 1.96–2.15 Å
O ×4 at 0.9525 0.3815 0.5021; neighbours 3 Ti at 1.86–2.09 Å
Volume 535.4 Å³ per formula unit, formation energy -2.835 eV/atom

### Ti2N2O
Space group P1 (No. 1), 40 atoms in the conventional cell
Cell: a = 6.070 Å, b = 8.309 Å, c = 9.053 Å, α = 70.29 °, β = 89.41 °, γ = 89.53 °
Ti ×1 at 0.4979 0.4887 0.0025; neighbours 4 N at 2.00–2.11 Å, 2 O at 2.05–2.11 Å, 2 Ti at 2.88 Å
Ti ×1 at 0.7115 0.7963 0.7529; neighbours 4 N at 1.82–2.39 Å, 2 O at 1.96–2.20 Å
Ti ×1 at 0.8038 0.2914 0.2361; neighbours 4 N at 1.81–2.13 Å, 1 O at 1.97 Å, 3 Ti at 2.84–2.88 Å
Ti ×1 at 0.1954 0.0966 0.7379; neighbours 4 N at 1.83–2.32 Å, 2 O at 2.06–2.08 Å, 2 Ti at 2.82 Å
Ti ×1 at 0.0173 0.1764 0.9942; neighbours 5 N at 1.93–2.20 Å, 1 O at 2.09 Å, 3 Ti at 2.82–2.89 Å
Ti ×1 at 0.4921 0.6782 0.5063; neighbours 4 N at 1.97–2.13 Å, 2 O at 2.02 Å
Ti ×1 at 0.4849 0.1061 0.0097; neighbours 5 N at 1.94–2.78 Å, 2 O at 2.02–2.34 Å, 1 Ti at 2.89 Å
Ti ×1 at 0.0076 0.9982 0.4967; neighbours 3 N at 1.99–2.15 Å, 3 O at 2.03–2.07 Å, 3 Ti at 2.76–2.89 Å
Ti ×1 at 0.7617 0.4163 0.7580; neighbours 5 N at 1.82–2.16 Å, 1 O at 2.66 Å, 2 Ti at 2.84–2.89 Å
Ti ×1 at 0.0053 0.6302 0.4877; neighbours 2 O at 1.98–2.23 Å, 4 N at 2.01–2.17 Å, 3 Ti at 2.81–2.89 Å
Ti ×1 at 0.2489 0.5792 0.2364; neighbours 4 N at 1.86–2.59 Å, 2 O at 2.05–2.08 Å, 3 Ti at 2.75–2.88 Å
Ti ×1 at 0.5267 0.3181 0.4813; neighbours 4 O at 1.88–2.27 Å, 2 N at 1.96–2.01 Å, 1 Ti at 2.84 Å
Ti ×1 at 0.9847 0.8040 0.0161; neighbours 3 O at 1.93–2.04 Å, 3 N at 2.01–2.28 Å, 2 Ti at 2.75–2.84 Å
Ti ×1 at 0.2012 0.7069 0.7593; neighbours 4 N at 1.83–2.04 Å, 1 O at 2.06 Å
Ti ×1 at 0.7859 0.8988 0.2603; neighbours 4 N at 1.91–2.17 Å, 2 O at 1.98–2.09 Å, 3 Ti at 2.81–2.89 Å
Ti ×1 at 0.2677 0.2113 0.2600; neighbours 5 N at 2.00–2.16 Å, 1 O at 2.06 Å, 2 Ti at 2.76–2.88 Å
N ×1 at 0.9971 0.2507 0.7681; neighbours 3 Ti at 1.83–1.96 Å
N ×1 at 0.5029 0.5976 0.7552; neighbours 5 Ti at 2.04–2.16 Å
N ×1 at 0.0075 0.9057 0.7484; neighbours 5 Ti at 1.94–2.28 Å
N ×1 at 0.9658 0.5814 0.7374; neighbours 4 Ti at 1.82–2.39 Å
N ×1 at 0.4538 0.0013 0.2376; neighbours 1 N at 1.40 Å, 3 Ti at 1.96–2.17 Å
N ×1 at 0.5464 0.9819 0.7472; neighbours 1 O at 1.44 Å, 2 Ti at 1.82–2.32 Å
N ×1 at 0.2189 0.9981 0.9727; neighbours 4 Ti at 1.94–2.09 Å
N ×1 at 0.7131 0.4882 0.5252; neighbours 4 Ti at 1.96–2.10 Å
N ×1 at 0.0543 0.4043 0.2451; neighbours 3 Ti at 1.81–2.02 Å
N ×1 at 0.2960 0.2945 0.0178; neighbours 4 Ti at 1.95–2.07 Å
N ×1 at 0.9888 0.0869 0.2521; neighbours 5 Ti at 1.98–2.20 Å
N ×1 at 0.2097 0.8004 0.5273; neighbours 4 Ti at 1.98–2.03 Å
N ×1 at 0.7359 0.3186 0.9989; neighbours 5 Ti at 2.02–2.32 Å
N ×1 at 0.5086 0.4056 0.2465; neighbours 5 Ti at 2.01–2.16 Å
N ×1 at 0.4691 0.8233 0.2837; neighbours 1 N at 1.40 Å, 4 Ti at 1.97–2.78 Å
N ×1 at 0.9940 0.7279 0.2519; neighbours 4 Ti at 1.91–2.01 Å
O ×1 at 0.5238 0.1567 0.7399; neighbours 1 N at 1.44 Å, 4 Ti at 2.06–2.66 Å
O ×1 at 0.2454 0.6555 0.9966; neighbours 4 Ti at 2.04–2.06 Å
O ×1 at 0.7584 0.1748 0.4634; neighbours 3 Ti at 1.88–2.05 Å
O ×1 at 0.7386 0.6777 0.9796; neighbours 3 Ti at 1.93–2.11 Å
O ×1 at 0.2808 0.5037 0.4789; neighbours 4 Ti at 1.98–2.13 Å
O ×1 at 0.7795 0.9860 0.0278; neighbours 4 Ti at 1.98–2.09 Å
O ×1 at 0.2590 0.1575 0.4992; neighbours 4 Ti at 2.03–2.08 Å
O ×1 at 0.7596 0.8252 0.5044; neighbours 5 Ti at 2.04–2.23 Å
Volume 53.7 Å³ per formula unit, formation energy -1.742 eV/atom

### Ti17N6O24
Space group Ama2 (No. 40), 188 atoms in the conventional cell
Cell: a = 19.759 Å, b = 11.368 Å, c = 9.531 Å
Ti ×8 at 0.0946 0.3334 0.9740; neighbours 5 O at 1.90–2.05 Å, 1 N at 2.04 Å, 1 Ti at 2.89 Å
Ti ×8 at 0.6633 0.3290 0.6914; neighbours 5 O at 1.86–2.13 Å, 1 N at 1.89 Å
Ti ×8 at 0.5885 0.3333 0.9718; neighbours 5 O at 1.84–2.11 Å, 1 N at 1.97 Å
Ti ×8 at 0.1589 0.3332 0.7021; neighbours 5 O at 1.73–2.24 Å, 1 N at 2.04 Å, 1 Ti at 2.89 Å
Ti ×4 at 0.7500 0.5028 0.5304; neighbours 4 O at 1.93–2.14 Å, 2 N at 1.94–1.98 Å
Ti ×4 at 0.0000 0.5000 0.1366; neighbours 4 O at 1.92–2.16 Å, 2 N at 2.00 Å
Ti ×4 at 0.2500 0.6694 0.0305; neighbours 4 O at 1.93–2.14 Å, 2 N at 1.94–1.98 Å
Ti ×8 at 0.0006 0.1673 0.1343; neighbours 4 O at 1.92–2.15 Å, 2 N at 2.02 Å
Ti ×8 at 0.4107 0.4998 0.4723; neighbours 5 O at 1.85–2.10 Å, 1 N at 1.97 Å
Ti ×8 at 0.1632 0.4960 0.1909; neighbours 5 O at 1.86–2.13 Å, 1 N at 1.89 Å
N ×4 at 0.0000 0.5000 0.5637; neighbours 4 Ti at 1.97–2.02 Å
N ×4 at 0.2500 0.5123 0.1099; neighbours 3 Ti at 1.89–1.94 Å
N ×8 at 0.9994 0.6653 0.0637; neighbours 4 Ti at 1.97–2.04 Å
N ×4 at 0.2500 0.1540 0.1098; neighbours 3 Ti at 1.89–1.94 Å
N ×4 at 0.7500 0.1667 0.1022; neighbours 4 Ti at 1.98–2.04 Å
O ×8 at 0.3194 0.3345 0.8783; neighbours 2 Ti at 1.73–1.93 Å
O ×8 at 0.6842 0.3312 0.8811; neighbours 3 Ti at 1.86–2.08 Å
O ×8 at 0.5659 0.3405 0.7845; neighbours 3 Ti at 1.84–2.12 Å
O ×8 at 0.0642 0.3320 0.7843; neighbours 3 Ti at 1.90–2.03 Å
O ×8 at 0.1563 0.4987 0.6429; neighbours 4 Ti at 1.96–2.14 Å
O ×8 at 0.9060 0.4997 0.0210; neighbours 4 Ti at 1.95–2.16 Å
O ×8 at 0.1565 0.6679 0.1430; neighbours 4 Ti at 1.96–2.14 Å
O ×8 at 0.9097 0.1672 0.0149; neighbours 4 Ti at 1.93–2.24 Å
O ×8 at 0.8515 0.6666 0.1574; neighbours 3 Ti at 1.90–2.05 Å
O ×8 at 0.0943 0.1669 0.0198; neighbours 4 Ti at 1.94–2.15 Å
O ×8 at 0.6841 0.5025 0.3811; neighbours 3 Ti at 1.86–2.07 Å
O ×8 at 0.9345 0.4923 0.2853; neighbours 3 Ti at 1.85–2.13 Å
Volume 535.2 Å³ per formula unit, formation energy -2.838 eV/atom

### Ti17N6O24
Space group P2_1/m (No. 11), 94 atoms in the conventional cell
Cell: a = 10.258 Å, b = 9.885 Å, c = 11.367 Å, β = 111.69 °
Ti ×2 at 0.4480 0.2500 0.4010; neighbours 4 O at 1.92–2.13 Å, 2 N at 1.99–2.02 Å
Ti ×4 at 0.3834 0.5701 0.3780; neighbours 5 O at 1.75–2.19 Å, 1 N at 2.02 Å, 1 Ti at 2.88 Å
Ti ×4 at 0.6112 0.0723 0.2880; neighbours 5 O at 1.84–2.12 Å, 1 N at 1.97 Å
Ti ×2 at 0.5541 0.7500 0.2698; neighbours 4 O at 1.92–2.16 Å, 2 N at 1.98–2.02 Å
Ti ×4 at 0.8924 0.9243 0.3761; neighbours 5 O at 1.87–2.13 Å, 1 N at 1.89 Å
Ti ×2 at 0.9481 0.2500 0.3963; neighbours 2 N at 1.93–1.99 Å, 4 O at 1.93–2.15 Å
Ti ×4 at 0.3889 0.5719 0.0468; neighbours 5 O at 1.83–2.15 Å, 1 N at 1.97 Å
Ti ×4 at 0.1119 0.0581 0.2871; neighbours 5 O at 1.88–2.08 Å, 1 N at 2.08 Å, 1 Ti at 2.88 Å
Ti ×2 at 0.4488 0.2500 0.0660; neighbours 4 O at 1.93–2.16 Å, 2 N at 2.02 Å
Ti ×4 at 0.8912 0.9242 0.0515; neighbours 5 O at 1.87–2.13 Å, 1 N at 1.89 Å
Ti ×2 at 0.9484 0.2500 0.0688; neighbours 2 N at 1.93–1.99 Å, 4 O at 1.94–2.14 Å
N ×2 at 0.4846 0.7500 0.4103; neighbours 4 Ti at 1.98–2.02 Å
N ×2 at 0.9711 0.7500 0.4209; neighbours 3 Ti at 1.89–1.93 Å
N ×2 at 0.5184 0.2500 0.2568; neighbours 4 Ti at 1.97–2.02 Å
N ×2 at 0.4814 0.7500 0.0790; neighbours 4 Ti at 1.97–2.03 Å
N ×2 at 0.0212 0.2500 0.2568; neighbours 4 Ti at 1.99–2.08 Å
N ×2 at 0.9701 0.7500 0.0595; neighbours 3 Ti at 1.89–1.93 Å
O ×4 at 0.2983 0.1204 0.3498; neighbours 3 Ti at 1.88–2.05 Å
O ×4 at 0.5647 0.0667 0.4391; neighbours 4 Ti at 1.95–2.19 Å
O ×4 at 0.7014 0.6180 0.3179; neighbours 3 Ti at 1.87–2.07 Å
O ×4 at 0.7975 0.1192 0.3519; neighbours 3 Ti at 1.84–2.13 Å
O ×4 at 0.0601 0.0615 0.4352; neighbours 4 Ti at 1.94–2.15 Å
O ×4 at 0.4384 0.5623 0.2301; neighbours 4 Ti at 1.96–2.16 Å
O ×4 at 0.5657 0.0630 0.1050; neighbours 4 Ti at 1.95–2.16 Å
O ×4 at 0.2998 0.3821 0.0171; neighbours 3 Ti at 1.87–2.06 Å
O ×4 at 0.2048 0.8882 0.3169; neighbours 2 Ti at 1.75–1.90 Å
O ×4 at 0.9251 0.9491 0.2249; neighbours 3 Ti at 1.88–2.08 Å
O ×4 at 0.7967 0.1194 0.0120; neighbours 3 Ti at 1.83–2.13 Å
O ×4 at 0.0594 0.0619 0.1044; neighbours 4 Ti at 1.94–2.14 Å
Volume 535.5 Å³ per formula unit, formation energy -2.838 eV/atom

### Ti2N2O
Space group P1 (No. 1), 40 atoms in the conventional cell
Cell: a = 8.130 Å, b = 8.146 Å, c = 8.150 Å, α = 109.49 °, β = 109.48 °, γ = 109.37 °
Ti ×1 at 0.0118 0.0091 0.5182; neighbours 4 N at 1.93–2.05 Å, 2 O at 2.11 Å
Ti ×1 at 0.2380 0.0300 0.2859; neighbours 3 N at 1.92–2.06 Å, 3 O at 2.00–2.12 Å
Ti ×1 at 0.0426 0.2913 0.2506; neighbours 2 O at 2.00–2.04 Å, 4 N at 2.01–2.04 Å
Ti ×1 at 0.4553 0.2131 0.7559; neighbours 4 N at 1.97–2.08 Å, 2 O at 2.06–2.10 Å
Ti ×1 at 0.7852 0.7340 0.0323; neighbours 3 N at 1.90–2.04 Å, 3 O at 1.98–2.15 Å
Ti ×1 at 0.2951 0.7471 0.5343; neighbours 3 N at 1.93–2.03 Å, 3 O at 1.99–2.12 Å
Ti ×1 at 0.4842 0.4962 0.4874; neighbours 4 N at 1.95–2.10 Å, 2 O at 2.10 Å
Ti ×1 at 0.5113 0.0084 0.0095; neighbours 3 N at 1.93–2.02 Å, 3 O at 1.99–2.10 Å
Ti ×1 at 0.7391 0.4483 0.2065; neighbours 4 N at 1.95–2.10 Å, 2 O at 2.07–2.10 Å
Ti ×1 at 0.0024 0.4980 0.9893; neighbours 5 N at 1.94–2.10 Å, 1 O at 2.12 Å
Ti ×1 at 0.2572 0.5440 0.7985; neighbours 5 N at 1.99–2.07 Å, 1 O at 2.07 Å
Ti ×1 at 0.7178 0.2630 0.4658; neighbours 4 N at 1.94–2.06 Å, 2 O at 2.01–2.12 Å
Ti ×1 at 0.2059 0.2536 0.9639; neighbours 6 N at 1.99–2.11 Å
Ti ×1 at 0.9569 0.7078 0.7467; neighbours 4 N at 1.99–2.06 Å, 2 O at 2.00–2.03 Å
Ti ×1 at 0.5459 0.7936 0.2487; neighbours 4 N at 2.01–2.06 Å, 2 O at 2.01–2.05 Å
Ti ×1 at 0.7591 0.9678 0.7051; neighbours 4 N at 1.94–2.10 Å, 2 O at 2.09–2.15 Å
N ×1 at 0.0504 0.7781 0.0410; neighbours 4 Ti at 1.92–2.06 Å
N ×1 at 0.2262 0.9498 0.4889; neighbours 4 Ti at 1.99–2.08 Å
N ×1 at 0.4618 0.2329 0.0106; neighbours 4 Ti at 1.95–2.06 Å
N ×1 at 0.7213 0.4628 0.9489; neighbours 4 Ti at 1.90–2.10 Å
N ×1 at 0.2636 0.4907 0.5380; neighbours 4 Ti at 1.96–2.04 Å
N ×1 at 0.7363 0.5124 0.4601; neighbours 4 Ti at 1.97–2.10 Å
N ×1 at 0.2373 0.2765 0.7248; neighbours 4 Ti at 1.95–2.11 Å
N ×1 at 0.7734 0.2224 0.2331; neighbours 4 Ti at 1.93–2.04 Å
N ×1 at 0.2764 0.5439 0.0540; neighbours 4 Ti at 1.98–2.04 Å
N ×1 at 0.0071 0.9571 0.7318; neighbours 4 Ti at 1.93–2.08 Å
N ×1 at 0.5424 0.7689 0.9931; neighbours 4 Ti at 2.01 Å
N ×1 at 0.9604 0.4505 0.7248; neighbours 4 Ti at 1.94–2.07 Å
N ×1 at 0.2741 0.2624 0.2265; neighbours 4 Ti at 1.95–2.06 Å
N ×1 at 0.7731 0.0476 0.5092; neighbours 4 Ti at 1.94–2.06 Å
N ×1 at 0.4868 0.7250 0.4510; neighbours 4 Ti at 1.93–2.10 Å
N ×1 at 0.9459 0.2249 0.9587; neighbours 4 Ti at 1.97–2.04 Å
O ×1 at 0.5115 0.2715 0.5473; neighbours 4 Ti at 2.01–2.12 Å
O ×1 at 0.7253 0.7299 0.7743; neighbours 4 Ti at 1.98–2.15 Å
O ×1 at 0.0393 0.5473 0.2754; neighbours 4 Ti at 1.99–2.12 Å
O ×1 at 0.9910 0.0413 0.2673; neighbours 4 Ti at 2.00–2.15 Å
O ×1 at 0.2257 0.7753 0.7675; neighbours 4 Ti at 2.00–2.12 Å
O ×1 at 0.7673 0.7281 0.2732; neighbours 4 Ti at 2.01–2.11 Å
O ×1 at 0.5445 0.0024 0.7763; neighbours 4 Ti at 1.99–2.10 Å
O ×1 at 0.4511 0.9932 0.2256; neighbours 4 Ti at 2.01–2.12 Å
Volume 52.0 Å³ per formula unit, formation energy -1.952 eV/atom